## Crystal structure (calculated, ±0.03 eV per atom)

### K3SbTe3
Space group P2_13 (No. 198), 28 atoms in the conventional cell
Cell: a = 10.258 Å
K ×4 at 0.5771 0.5771 0.5771; neighbours 6 Te at 3.60–3.72 Å, 3 Sb at 4.18 Å, 8 K at 4.28–4.96 Å
K ×4 at 0.3254 0.3254 0.3254; neighbours 6 Te at 3.44–3.60 Å, 7 K at 3.94–4.95 Å
K ×4 at 0.8178 0.8178 0.8178; neighbours 6 Te at 3.47–3.59 Å, 1 Sb at 3.82 Å, 7 K at 3.94–4.96 Å
Sb ×4 at 0.0328 0.0328 0.0328; neighbours 3 Te at 2.79 Å, 4 K at 3.82–4.18 Å
Te ×12 at 0.2246 0.6132 0.4995; neighbours 1 Sb at 2.79 Å, 6 K at 3.44–3.72 Å
Volume 269.8 Å³ per formula unit, formation energy -6.29 eV per formula unit
Same arrangement of atoms: K3BiTe3